Crystal structures of Ba2CeSnO6 (calculated, machine-learned potential, ±1.5 kcal/mol)

A) Fm-3m, 154.2 Å³ per formula unit, energy above the lowest 0.0 kcal/mol
   Ba: 12 O at 3.01 Å
   Ce: 6 O at 2.20 Å
   Sn: 6 O at 2.05 Å
   O: 1 Sn at 2.05 Å, 1 Ce at 2.20 Å, 4 Ba at 3.01 Å

B) Pn-3, 154.1 Å³ per formula unit, energy above the lowest 0.0 kcal/mol
   Ba: 12 O at 3.01 Å
   Ba: 12 O at 2.89–3.13 Å
   Ce: 6 O at 2.21 Å
   Sn: 6 O at 2.06 Å
   O: 1 Sn at 2.06 Å, 1 Ce at 2.21 Å, 4 Ba at 2.89–3.13 Å


Crystal structures of CeNiSn (±7 meV/atom)

a) Pnma, 64.0 Å³ per formula unit, relative energy 0 meV/atom; a = 7.466 Å, b = 4.577 Å, c = 7.496 Å
   Ce (0.979, 0.250, 0.697): 6 Ni at 2.99–3.48 Å, 6 Sn at 3.18–3.32 Å, 8 Ce at 3.75–5.10 Å
   Ni (0.810, 0.750, 0.921): 4 Sn at 2.63–2.81 Å, 6 Ce at 2.99–3.48 Å
   Sn (0.814, 0.250, 0.093): 4 Ni at 2.63–2.81 Å, 6 Ce at 3.18–3.32 Å
b) P6_3/mmc, 66.5 Å³ per formula unit, relative energy 54 meV/atom; a = 4.489 Å, c = 7.617 Å
   Ce (0.000, 0.000, 0.000): 6 Ni at 3.22 Å, 6 Sn at 3.22 Å, 8 Ce at 3.81–4.49 Å
   Ni (0.667, 0.333, 0.750): 3 Sn at 2.59 Å, 6 Ce at 3.22 Å
   Sn (0.667, 0.333, 0.250): 3 Ni at 2.59 Å, 6 Ce at 3.22 Å
c) C2/m, 64.6 Å³ per formula unit, relative energy 77 meV/atom; a = 10.711 Å, b = 4.283 Å, c = 7.309 Å, β = 129.6 °
   Ce (0.437, 0.000, 0.669): 6 Ni at 3.05–3.86 Å, 6 Sn at 3.24–3.43 Å, 6 Ce at 3.48–4.28 Å
   Ni (0.348, 0.500, 0.305): 3 Sn at 2.61–2.75 Å, 1 Ni at 2.62 Å, 6 Ce at 3.05–3.86 Å
   Sn (0.173, 0.000, 0.090): 3 Ni at 2.61–2.75 Å, 3 Sn at 3.04–3.43 Å, 6 Ce at 3.24–3.43 Å


Relaxed crystal structures (±1.2 kcal/mol per atom)

### Ce3SnC
Space group Imm2 (No. 44), 10 atoms in the conventional cell
Cell: a = 4.567 Å, b = 5.012 Å, c = 11.637 Å
Ce ×2 at 0.5000 0.5000 0.9670; neighbours 2 C at 2.47 Å, 12 Ce at 3.43–5.01 Å, 4 Sn at 3.51–4.03 Å
Ce ×2 at 0.0000 0.5000 0.2384; neighbours 1 C at 2.23 Å, 4 Sn at 3.39 Å, 12 Ce at 3.65–5.01 Å
Ce ×2 at 0.0000 0.0000 0.0093; neighbours 2 C at 2.54 Å, 12 Ce at 3.43–5.01 Å, 4 Sn at 3.51–4.03 Å
Sn ×2 at 0.5000 0.0000 0.2382; neighbours 12 Ce at 3.39–4.03 Å
C ×2 at 0.0000 0.5000 0.0469; neighbours 5 Ce at 2.23–2.54 Å
Volume 133.2 Å³ per formula unit, formation energy -46 kcal/mol

---

### ErGa3
Space group P6_3/mmc (No. 194), 8 atoms in the conventional cell
Cell: a = 6.131 Å, c = 4.524 Å
Er ×2 at 0.6667 0.3333 0.2500; neighbours 12 Ga at 2.98–3.07 Å, 8 Er at 4.20–4.52 Å
Ga ×6 at 0.3008 0.1504 0.7500; neighbours 6 Ga at 2.77 Å, 4 Er at 2.98–3.07 Å
Volume 73.6 Å³ per formula unit, formation energy -56 kcal/mol
Same arrangement of atoms: GdGa3, NdHg3, PmCu3, TmGa3


Crystal structures of BaSrCeSnO6 (±1.5 kcal/mol)

a) F-43m, 151.6 Å³ per formula unit, relative energy 6.2 kcal/mol
   Ba: 12 O at 2.99 Å
   Sr: 12 O at 2.99 Å
   Ce: 6 O at 2.19 Å
   Sn: 6 O at 2.04 Å
   O: 1 Sn at 2.04 Å, 1 Ce at 2.19 Å, 2 Sr at 2.99 Å, 2 Ba at 2.99 Å
b) P222, 149.4 Å³ per formula unit, relative energy 0.0 kcal/mol
   Ba: 12 O at 2.72–3.39 Å
   Sr: 8 to 12 O at 2.56–3.35 Å
   Ce: 6 O at 2.19–2.23 Å
   Sn: 6 O at 2.05–2.07 Å
   O: 1 Sn at 2.05–2.07 Å, 1 Ce at 2.19–2.23 Å, 1 to 3 Ba at 2.72–3.39 Å, 1 to 3 Sr at 2.56–3.35 Å


Crystal structures of Ce3SnO8 (±1.9 kcal/mol)

1) R-3m, 149.8 Å³ per formula unit, energy above the lowest 0.0 kcal/mol
   Ce: 8 O at 2.31–2.37 Å
   Ce: 8 O at 2.31–2.37 Å
   Sn: 8 O at 2.11–2.26 Å
   O: 4 Ce at 2.31–2.37 Å
   O: 1 Sn at 2.11 Å, 3 Ce at 2.32 Å
   O: 3 Sn at 2.26 Å, 1 Ce at 2.31 Å
   O: 4 Ce at 2.31–2.37 Å

2) P4/mmm, 150.0 Å³ per formula unit, energy above the lowest 7.1 kcal/mol
   Ce: 8 O at 2.31 Å
   Ce: 8 O at 2.32 Å
   Sn: 8 O at 2.25 Å
   O: 4 Ce at 2.31 Å
   O: 2 Sn at 2.25 Å, 2 Ce at 2.33 Å


Crystal structures of Sr2CeSnO6 (±6 kJ/mol)

a) Fm-3m, 148.9 Å³ per formula unit, energy above the lowest 50.1 kJ/mol; a = 8.413 Å
   Sr (0.250, 0.250, 0.750): 12 O at 2.98 Å
   Ce (0.000, 0.500, 0.000): 6 O at 2.18 Å
   Sn (0.500, 0.500, 0.000): 6 O at 2.03 Å
   O (0.259, 0.500, 0.000): 1 Sn at 2.03 Å, 1 Ce at 2.18 Å, 4 Sr at 2.98 Å
b) Pn-3, 145.6 Å³ per formula unit, energy above the lowest 0.0 kJ/mol; a = 8.351 Å; origin choice 2
   Sr (0.250, 0.250, 0.250): 12 O at 2.95 Å
   Sr (0.750, 0.750, 0.250): 12 O at 2.53–3.37 Å
   Ce (0.500, 0.500, 0.500): 6 O at 2.21 Å
   Sn (0.000, 0.000, 0.000): 6 O at 2.05 Å
   O (0.967, 0.039, 0.241): 1 Sn at 2.05 Å, 1 Ce at 2.21 Å, 4 Sr at 2.53–3.37 Å


Crystal structures of CeCuSn (±0.5 kcal/mol)

1) P6_3mc, 70.2 Å³ per formula unit, relative energy 0.0 kcal/mol; a = 4.563 Å, c = 7.785 Å
   Ce (0.000, 0.000, 0.995): 6 Cu at 3.11–3.46 Å, 6 Sn at 3.20–3.36 Å, 8 Ce at 3.89–4.56 Å
   Cu (0.333, 0.667, 0.284): 3 Sn at 2.67 Å, 6 Ce at 3.11–3.46 Å
   Sn (0.667, 0.333, 0.228): 3 Cu at 2.67 Å, 6 Ce at 3.20–3.36 Å
2) P6_3/mmc, 71.1 Å³ per formula unit, relative energy 0.4 kcal/mol; a = 4.533 Å, c = 7.990 Å
   Ce (0.000, 0.000, 0.000): 6 Cu at 3.29 Å, 6 Sn at 3.29 Å, 8 Ce at 3.99–4.53 Å
   Cu (0.333, 0.667, 0.250): 3 Sn at 2.62 Å, 6 Ce at 3.29 Å
   Sn (0.667, 0.333, 0.250): 3 Cu at 2.62 Å, 6 Ce at 3.29 Å


Relaxed crystal structures (±0.05 eV/atom)

### SrCe2S2F4
Space group I4/mmm (No. 139), 18 atoms in the conventional cell
Cell: a = 3.985 Å, c = 19.622 Å
Sr ×2 at 0.0000 0.0000 0.5000
Ce ×4 at 0.5000 0.5000 0.3444
S ×4 at 0.0000 0.0000 0.3024
F ×8 at 0.0000 0.5000 0.4264
Volume 155.8 Å³ per formula unit, formation energy -3.670 eV/atom

---

### ZnS
Space group P1 (No. 1), 100 atoms in the conventional cell
Cell: a = 12.191 Å, b = 12.619 Å, c = 14.210 Å, α = 84.86 °, β = 84.08 °, γ = 86.82 °
Zn: neighbours 2 to 5 S at 2.21–2.74 Å, 0 to 1 Zn at 2.36–2.49 Å
S: neighbours 0 to 2 S at 2.08–2.10 Å, 1 to 4 Zn at 2.21–2.74 Å
Volume 43.3 Å³ per formula unit, formation energy -0.557 eV/atom

---

### SrCa
Space group R-3m (No. 166), 6 atoms in the conventional cell
Cell: a = 4.099 Å, c = 20.014 Å
Sr ×3 at 0.3333 0.6667 0.1667
Ca ×3 at 0.6667 0.3333 0.3333
Volume 97.1 Å³ per formula unit, formation energy 0.023 eV/atom
Same arrangement of atoms: TaPd, VPt, VAu, RhPd

---

### KAuCl4O2
Space group P2_1/c (No. 14), 32 atoms in the conventional cell
Cell: a = 7.694 Å, b = 10.776 Å, c = 11.979 Å, β = 129.66 °
K ×4 at 0.2448 0.8447 0.1202
Au ×4 at 0.7610 0.5351 0.0250
Cl ×4 at 0.2171 0.8424 0.3886
Cl ×4 at 0.3129 0.5473 0.1787
Cl ×4 at 0.7359 0.7678 0.4460
Cl ×4 at 0.8145 0.6318 0.2178
O ×4 at 0.9242 0.9521 0.8556
O ×4 at 0.4158 0.9736 0.9808
Volume 191.1 Å³ per formula unit, formation energy -0.631 eV/atom